## Relaxed crystal structures (computed, ±1.2 kcal/mol per atom)

### LiMgH18B3N2
Space group P6_3/m (No. 176), 50 atoms in the conventional cell
Cell: a = 7.713 Å, c = 7.815 Å
Li ×2 at 0.0000 0.0000 0.5000; neighbours 6 H at 1.96 Å
Mg ×2 at 0.3333 0.6667 0.7500; neighbours 6 H at 2.09–2.11 Å, 2 N at 2.12 Å, 3 B at 2.53 Å
B ×6 at 0.2490 0.3044 0.7500; neighbours 4 H at 1.21–1.23 Å, 1 Mg at 2.53 Å
H ×12 at 0.7673 0.7910 0.3779; neighbours 1 B at 1.21 Å, 1 Li at 1.96 Å
H ×12 at 0.2272 0.5333 0.4297; neighbours 1 N at 1.02 Å
H ×6 at 0.4194 0.4488 0.7500; neighbours 1 B at 1.23 Å, 1 Mg at 2.09 Å
H ×6 at 0.1241 0.3570 0.7500; neighbours 1 B at 1.22 Å, 1 Mg at 2.11 Å
N ×4 at 0.3333 0.6667 0.4790; neighbours 3 H at 1.02 Å, 1 Mg at 2.12 Å
Volume 201.3 Å³ per formula unit, formation energy -192 kcal/mol

### Li3V2P3O12
Space group P2/c (No. 13), 80 atoms in the conventional cell
Cell: a = 8.399 Å, b = 8.583 Å, c = 12.158 Å, β = 92.60 °
Li ×4 at 0.7471 0.1921 0.4377; neighbours 4 O at 2.03–2.14 Å
Li ×2 at 0.0000 0.6105 0.2500; neighbours 4 O at 2.05–2.14 Å
Li ×2 at 0.5000 0.8983 0.2500; neighbours 6 O at 2.08–2.37 Å
Li ×2 at 0.0000 0.5000 0.5000; neighbours 6 O at 2.17–2.33 Å
Li ×2 at 0.5000 0.0000 0.0000; neighbours 6 O at 2.15–2.29 Å
V ×4 at 0.7159 0.5046 0.3574; neighbours 6 O at 1.92–2.03 Å
V ×4 at 0.7801 0.0030 0.1461; neighbours 6 O at 1.91–2.06 Å
P ×2 at 0.0000 0.7021 0.7500; neighbours 4 O at 1.52–1.55 Å
P ×4 at 0.8428 0.1398 0.8934; neighbours 4 O at 1.51–1.55 Å
P ×4 at 0.3410 0.3571 0.8928; neighbours 4 O at 1.50–1.56 Å
P ×2 at 0.5000 0.2061 0.2500; neighbours 4 O at 1.52–1.55 Å
O ×4 at 0.4952 0.4270 0.6122; neighbours 1 P at 1.50 Å, 1 V at 1.92 Å
O ×4 at 0.7598 0.6030 0.2107; neighbours 1 P at 1.52 Å, 1 V at 2.02 Å, 1 Li at 2.05 Å
O ×4 at 0.3679 0.3010 0.1926; neighbours 1 P at 1.52 Å, 1 V at 1.97 Å, 1 Li at 2.04 Å
O ×4 at 0.4393 0.0985 0.3410; neighbours 1 P at 1.55 Å, 1 V at 2.03 Å, 2 Li at 2.12–2.15 Å
O ×4 at 0.1256 0.1964 0.3077; neighbours 1 P at 1.52 Å, 1 V at 1.91 Å
O ×4 at 0.0175 0.1088 0.8799; neighbours 1 P at 1.51 Å, 1 V at 1.99 Å
O ×4 at 0.7429 0.9075 0.2893; neighbours 1 P at 1.54 Å, 1 V at 1.96 Å, 1 Li at 2.08 Å
O ×4 at 0.0667 0.5936 0.6614; neighbours 1 P at 1.55 Å, 1 V at 2.03 Å, 2 Li at 2.14–2.17 Å
O ×4 at 0.7539 0.5933 0.0080; neighbours 1 P at 1.54 Å, 1 V at 2.03 Å, 2 Li at 2.03–2.22 Å
O ×4 at 0.6362 0.1782 0.5920; neighbours 1 P at 1.56 Å, 1 V at 2.06 Å, 3 Li at 2.14–2.37 Å
O ×4 at 0.2332 0.0406 0.5168; neighbours 1 P at 1.55 Å, 1 V at 2.00 Å, 2 Li at 2.08–2.29 Å
O ×4 at 0.1709 0.3142 0.5803; neighbours 1 P at 1.54 Å, 1 V at 1.96 Å, 1 Li at 2.33 Å
Volume 218.9 Å³ per formula unit, formation energy -1202 kcal/mol

## Relaxed crystal structure (±0.03 eV/atom)

### ScN3F6
Space group P1 (No. 1), 10 atoms in the conventional cell
Cell: a = 3.895 Å, b = 6.804 Å, c = 6.911 Å, α = 65.18 °, β = 77.21 °, γ = 78.82 °
Sc ×1 at 0.9800 0.2097 0.7667; neighbours 6 F at 1.85–2.49 Å
N ×1 at 0.0618 0.9414 0.4863; neighbours 3 F at 1.32–1.41 Å
N ×1 at 0.4464 0.6525 0.0780; neighbours 1 N at 1.10 Å
N ×1 at 0.5877 0.5302 0.2068; neighbours 1 N at 1.10 Å
F ×1 at 0.3657 0.8601 0.4033; neighbours 1 N at 1.32 Å
F ×1 at 0.9250 0.5108 0.6466; neighbours 1 Sc at 1.85 Å
F ×1 at 0.1021 0.8667 0.7047; neighbours 1 N at 1.41 Å, 1 Sc at 2.49 Å
F ×1 at 0.1186 0.1606 0.4203; neighbours 1 N at 1.41 Å, 1 Sc at 2.48 Å
F ×1 at 0.8988 0.1098 0.0644; neighbours 1 Sc at 1.85 Å
F ×1 at 0.5140 0.1580 0.7230; neighbours 2 Sc at 2.02 Å
Volume 161.1 Å³ per formula unit, formation energy -1.691 eV/atom